Crystal structures (computed, from a machine-learned potential, ±5 kJ/mol per atom)

### Ba4Al5
Space group P6_3/mmc (No. 194), 18 atoms in the conventional cell
Cell: a = 6.045 Å, c = 17.709 Å
Ba ×4 at 0.0000 0.0000 0.3570; neighbours 9 Al at 3.49–3.57 Å, 8 Ba at 3.72–5.15 Å
Ba ×4 at 0.3333 0.6667 0.9293; neighbours 7 Al at 3.58–3.68 Å, 9 Ba at 3.72–5.15 Å
Al ×6 at 0.4904 0.9809 0.7500; neighbours 4 Al at 2.74–2.85 Å, 6 Ba at 3.57 Å
Al ×4 at 0.3333 0.6667 0.3642; neighbours 3 Al at 2.74 Å, 7 Ba at 3.49–3.68 Å
Volume 280.2 Å³ per formula unit, formation energy −263 kJ/mol

---

### NdCu4Al8
Space group I4/mmm (No. 139), 26 atoms in the conventional cell
Cell: a = 8.805 Å, c = 5.141 Å
Nd ×2 at 0.0000 0.0000 0.0000; neighbours 12 Al at 3.06–3.22 Å, 8 Cu at 3.37 Å
Al ×8 at 0.7795 0.0000 0.5000; neighbours 4 Cu at 2.56 Å, 6 Al at 2.75–2.81 Å, 2 Nd at 3.22 Å
Al ×8 at 0.6520 0.0000 0.0000; neighbours 5 Al at 2.68–2.81 Å, 4 Cu at 2.69 Å, 1 Nd at 3.06 Å
Cu ×8 at 0.7500 0.7500 0.2500; neighbours 8 Al at 2.56–2.69 Å, 2 Cu at 2.57 Å, 2 Nd at 3.37 Å
Volume 199.3 Å³ per formula unit, formation energy −416 kJ/mol
Same arrangement of atoms: UFe4Al8, PrMn4Al8, YMn4Al8, EuCu4Al8

---

### BeSO8
Space group I-4c2 (No. 120), 40 atoms in the conventional cell
Cell: a = 7.893 Å, c = 11.380 Å
Be ×4 at 0.5000 0.5000 0.0000; neighbours 4 O at 1.57 Å
S ×4 at 0.0000 0.5000 0.7500; neighbours 4 O at 1.47 Å
O ×16 at 0.1357 0.4630 0.8343; neighbours 1 S at 1.47 Å
O ×16 at 0.0035 0.0859 0.8756; neighbours 1 O at 1.36 Å, 1 Be at 1.57 Å
Volume 177.2 Å³ per formula unit, formation energy −507 kJ/mol

---

### BaSm2PtO5
Space group P4/mbm (No. 127), 18 atoms in the conventional cell
Cell: a = 6.641 Å, c = 5.875 Å
Ba ×2 at 0.0000 0.0000 0.0000; neighbours 10 O at 2.94–2.97 Å
Sm ×4 at 0.8269 0.6731 0.5000; neighbours 8 O at 2.26–2.54 Å
Pt ×2 at 0.5000 0.0000 0.0000; neighbours 4 O at 2.00 Å
O ×2 at 0.5000 0.5000 0.5000; neighbours 4 Sm at 2.46 Å, 2 Ba at 2.94 Å
O ×8 at 0.1410 0.6410 0.2558; neighbours 1 Pt at 2.00 Å, 3 Sm at 2.26–2.54 Å, 2 Ba at 2.97 Å
Volume 129.6 Å³ per formula unit, formation energy −2560 kJ/mol
Same arrangement of atoms: BaLa2PtO5, BaPdDy2O5, BaEu2PtO5, BaNd2PtO5